Crystal structures (calculated, ±5 kJ/mol per atom)

### LiAlGe2O6
Space group P2_1/c (No. 14), 40 atoms in the conventional cell
Cell: a = 5.378 Å, b = 8.338 Å, c = 9.419 Å, β = 101.24 °
Li ×4 at 0.2046 0.2183 0.5070
Al ×4 at 0.7489 0.4142 0.4948
Ge ×4 at 0.0637 0.9180 0.2925
Ge ×4 at 0.5502 0.1145 0.2798
O ×4 at 0.9561 0.9269 0.1044
O ×4 at 0.7979 0.9914 0.3605
O ×4 at 0.0885 0.7430 0.3891
O ×4 at 0.2871 0.0689 0.3567
O ×4 at 0.4626 0.0994 0.0905
O ×4 at 0.6142 0.3122 0.3247
Volume 103.6 Å³ per formula unit, formation energy -2369 kJ/mol

### LiAlGeO4
Space group R3 (No. 146), 126 atoms in the conventional cell
Cell: a = 13.721 Å, c = 9.147 Å
Li ×9 at 0.8558 0.3132 0.0846
Li ×9 at 0.4772 0.3535 0.5829
Al ×9 at 0.1193 0.4708 0.7485
Al ×9 at 0.4711 0.3483 0.9159
Ge ×9 at 0.2146 0.1965 0.9175
Ge ×9 at 0.8633 0.3185 0.7502
O ×9 at 0.9981 0.3369 0.7492
O ×9 at 0.3349 0.3288 0.9180
O ×9 at 0.5922 0.1291 0.0838
O ×9 at 0.7414 0.5381 0.5848
O ×9 at 0.8791 0.4523 0.7652
O ×9 at 0.4533 0.2128 0.9003
O ×9 at 0.8824 0.0971 0.0663
O ×9 at 0.4499 0.5685 0.5994
Volume 82.9 Å³ per formula unit, formation energy -1805 kJ/mol
Same arrangement of atoms: LiCoSiO4, LiZnAsO4, LiAlVO4, LiAlSiO4

### LuAlGe
Space group Cmcm (No. 63), 12 atoms in the conventional cell
Cell: a = 3.972 Å, b = 10.200 Å, c = 5.634 Å
Lu ×4 at 0.5000 0.3108 0.2500
Al ×4 at 0.0000 0.5000 0.0000
Ge ×4 at 0.0000 0.1095 0.2500
Volume 57.1 Å³ per formula unit, formation energy -194 kJ/mol

### LuAl2Ge2
Space group P-3m1 (No. 164), 5 atoms in the conventional cell
Cell: a = 4.218 Å, c = 6.425 Å
Lu ×1 at 0.0000 0.0000 0.0000
Al ×2 at 0.6667 0.3333 0.3515
Ge ×2 at 0.6667 0.3333 0.7487
Volume 99.0 Å³ per formula unit, formation energy -199 kJ/mol
Same arrangement of atoms: ErAl2Si2, HoAl2Si2, TbAl2Si2

### Lu10Al4Ge11
Space group C2/m (No. 12), 50 atoms in the conventional cell
Cell: a = 10.251 Å, b = 3.987 Å, c = 24.463 Å, β = 97.20 °
Lu ×4 at 0.1509 0.5000 0.4432
Lu ×4 at 0.8701 0.0000 0.0422
Lu ×4 at 0.2576 0.0000 0.2411
Lu ×4 at 0.5950 0.5000 0.6450
Lu ×4 at 0.9827 0.5000 0.8437
Al ×4 at 0.9177 0.5000 0.7025
Al ×4 at 0.8063 0.0000 0.9006
Ge ×4 at 0.3632 0.0000 0.4389
Ge ×4 at 0.0838 0.5000 0.0429
Ge ×4 at 0.9705 0.0000 0.2414
Ge ×4 at 0.8103 0.0000 0.6452
Ge ×4 at 0.6964 0.5000 0.8442
Ge ×2 at 0.5000 0.5000 0.5000
Volume 495.9 Å³ per formula unit, formation energy -1814 kJ/mol

### Mg16Al12Ge
Space group R3m (No. 160), 87 atoms in the conventional cell
Cell: a = 14.732 Å, c = 9.128 Å
Mg ×9 at 0.9017 0.0983 0.5082
Mg ×9 at 0.1331 0.8669 0.5506
Mg ×9 at 0.2176 0.7824 0.7801
Mg ×3 at 0.0000 0.0000 0.0002
Mg ×18 at 0.6804 0.0412 0.6375
Al ×9 at 0.0627 0.9373 0.2951
Al ×9 at 0.7920 0.2080 0.3930
Al ×18 at 0.1486 0.6675 0.4834
Ge ×3 at 0.0000 0.0000 0.6927
Volume 571.9 Å³ per formula unit, formation energy -52 kJ/mol
Same arrangement of atoms: Mg16Al12Ga, LiMg16Al12, Mg16Al12Si, Mg16Al12Sn

### MgAl2Ge2
Space group P-3m1 (No. 164), 5 atoms in the conventional cell
Cell: a = 4.092 Å, c = 6.751 Å
Mg ×1 at 0.0000 0.0000 0.0000
Al ×2 at 0.6667 0.3333 0.3673
Ge ×2 at 0.6667 0.3333 0.7592
Volume 97.9 Å³ per formula unit, formation energy -60 kJ/mol

### MgYAlGe2
Space group P3m1 (No. 156), 5 atoms in the conventional cell
Cell: a = 4.252 Å, c = 6.867 Å
Y ×1 at 0.0000 0.0000 0.0065
Mg ×1 at 0.6667 0.3333 0.3624
Al ×1 at 0.3333 0.6667 0.6278
Ge ×1 at 0.3333 0.6667 0.2444
Ge ×1 at 0.6667 0.3333 0.7589
Volume 107.5 Å³ per formula unit, formation energy -267 kJ/mol
Same arrangement of atoms: YbMnCuP2, LaAgZnAs2, DyCuZnAs2, YCuZnP2